Relaxed crystal structures (computed, from a machine-learned potential, ±5 kJ/mol per atom)

Y2AsS
Space group R-3m (No. 166), 12 atoms in the conventional cell
Cell: a = 3.993 Å, c = 19.419 Å
Y ×6 at 0.3333 0.6667 0.9161; neighbours 3 S at 2.81 Å, 3 As at 2.82 Å
As ×3 at 0.3333 0.6667 0.6667; neighbours 6 Y at 2.82 Å
S ×3 at 0.6667 0.3333 0.8333; neighbours 6 Y at 2.81 Å
Volume 89.4 Å³ per formula unit, formation energy -801 kJ/mol

---

Cs2NaAlH6
Space group Fm-3m (No. 225), 40 atoms in the conventional cell
Cell: a = 8.488 Å
Cs ×8 at 0.2500 0.2500 0.2500; neighbours 12 H at 3.02 Å
Na ×4 at 0.5000 0.5000 0.5000; neighbours 6 H at 2.46 Å
Al ×4 at 0.5000 0.0000 0.5000; neighbours 6 H at 1.78 Å
H ×24 at 0.2901 0.0000 0.5000; neighbours 1 Al at 1.78 Å, 1 Na at 2.46 Å, 4 Cs at 3.02 Å
Volume 152.9 Å³ per formula unit, formation energy -316 kJ/mol

---

Pr3Os4Al12
Space group P6_3/mmc (No. 194), 38 atoms in the conventional cell
Cell: a = 8.863 Å, c = 9.593 Å
Pr ×6 at 0.3833 0.1916 0.7500; neighbours 11 Al at 2.94–3.22 Å, 6 Os at 3.39–3.80 Å, 2 Pr at 3.77 Å
Al ×4 at 0.6667 0.3333 0.5086; neighbours 3 Os at 2.56 Å, 6 Al at 2.73–2.95 Å, 3 Pr at 3.18 Å
Al ×12 at 0.3258 0.1629 0.0743; neighbours 3 Os at 2.60–2.68 Å, 6 Al at 2.73–3.02 Å, 3 Pr at 3.14–3.22 Å
Al ×6 at 0.1242 0.5621 0.7500; neighbours 2 Os at 2.58 Å, 8 Al at 2.78–2.95 Å, 2 Pr at 3.07 Å
Al ×2 at 0.0000 0.0000 0.7500; neighbours 2 Os at 2.40 Å, 3 Pr at 2.94 Å, 6 Al at 3.02 Å
Os ×6 at 0.0000 0.5000 0.5000; neighbours 8 Al at 2.56–2.68 Å, 4 Pr at 3.39 Å
Os ×2 at 0.0000 0.0000 0.5000; neighbours 8 Al at 2.40–2.60 Å, 6 Pr at 3.80 Å
Volume 326.3 Å³ per formula unit, formation energy -1093 kJ/mol

---

ScRh2Zn
Space group Fm-3m (No. 225), 16 atoms in the conventional cell
Cell: a = 6.173 Å
Sc ×4 at 0.0000 0.0000 0.0000; neighbours 8 Rh at 2.67 Å, 6 Zn at 3.09 Å
Zn ×4 at 0.5000 0.0000 0.0000; neighbours 8 Rh at 2.67 Å, 6 Sc at 3.09 Å
Rh ×8 at 0.7500 0.7500 0.7500; neighbours 4 Sc at 2.67 Å, 4 Zn at 2.67 Å, 6 Rh at 3.09 Å
Volume 58.8 Å³ per formula unit, formation energy -310 kJ/mol

---

LuAsO4
Space group I4_1/amd (No. 141), 24 atoms in the conventional cell, origin choice 2
Cell: a = 6.934 Å, c = 6.207 Å
Lu ×4 at 0.0000 0.2500 0.8750; neighbours 8 O at 2.25–2.37 Å
As ×4 at 0.5000 0.2500 0.1250; neighbours 4 O at 1.68 Å
O ×16 at 0.5000 0.9328 0.6979; neighbours 1 As at 1.68 Å, 2 Lu at 2.25–2.37 Å
Volume 74.6 Å³ per formula unit, formation energy -1581 kJ/mol

---

Mg2CrW3S8
Space group R3m (No. 160), 42 atoms in the conventional cell
Cell: a = 6.937 Å, c = 18.413 Å
Mg ×3 at 0.3333 0.6667 0.8080; neighbours 4 S at 2.42 Å
Mg ×3 at 0.3333 0.6667 0.5628; neighbours 4 S at 2.30–2.49 Å
Cr ×3 at 0.6667 0.3333 0.8139; neighbours 6 S at 2.40–2.46 Å
W ×9 at 0.8640 0.1360 0.6687; neighbours 6 S at 2.36–2.64 Å, 2 W at 2.83 Å
S ×9 at 0.5047 0.4953 0.7381; neighbours 1 Cr at 2.40 Å, 1 Mg at 2.43 Å, 2 W at 2.53 Å
S ×9 at 0.1430 0.2861 0.5759; neighbours 1 Mg at 2.30 Å, 2 W at 2.40 Å, 1 Cr at 2.46 Å
S ×3 at 0.0000 0.0000 0.7611; neighbours 3 W at 2.36 Å, 1 Mg at 2.49 Å
S ×3 at 0.6667 0.3333 0.6061; neighbours 1 Mg at 2.42 Å, 3 W at 2.64 Å
Volume 255.8 Å³ per formula unit, formation energy -1190 kJ/mol

---

CsNaMg14
Space group P-6m2 (No. 187), 16 atoms in the conventional cell
Cell: a = 6.675 Å, c = 10.780 Å
Cs ×1 at 0.0000 0.0000 0.5000; neighbours 18 Mg at 3.34–4.66 Å
Na ×1 at 0.0000 0.0000 0.0000; neighbours 12 Mg at 3.24–3.34 Å
Mg ×3 at 0.9959 0.4979 0.0000; neighbours 10 Mg at 3.17–3.38 Å, 2 Na at 3.34 Å
Mg ×3 at 0.0084 0.5042 0.5000; neighbours 10 Mg at 3.25–3.42 Å, 2 Cs at 3.34 Å
Mg ×6 at 0.1745 0.8255 0.2354; neighbours 10 Mg at 3.17–3.50 Å, 1 Na at 3.24 Å, 1 Cs at 3.49 Å
Mg ×2 at 0.6667 0.3333 0.2562; neighbours 12 Mg at 3.29–3.35 Å, 3 Cs at 4.66 Å
Volume 415.9 Å³ per formula unit, formation energy 289 kJ/mol

---

La2P4O13
Space group P2_1/m (No. 11), 38 atoms in the conventional cell
Cell: a = 7.406 Å, b = 9.548 Å, c = 8.871 Å, β = 109.62 °
La ×4 at 0.0008 0.0009 0.7536; neighbours 8 O at 2.38–2.70 Å
P ×2 at 0.8217 0.2500 0.0031; neighbours 4 O at 1.51–1.60 Å
P ×2 at 0.4015 0.2500 0.9474; neighbours 4 O at 1.49–1.59 Å
P ×2 at 0.6008 0.7500 0.7159; neighbours 4 O at 1.49–1.59 Å
P ×2 at 0.1825 0.7500 0.4990; neighbours 4 O at 1.51–1.59 Å
O ×2 at 0.5237 0.7500 0.8623; neighbours 2 P at 1.59 Å
O ×2 at 0.1367 0.7500 0.8170; neighbours 1 P at 1.52 Å, 2 La at 2.59 Å
O ×4 at 0.8985 0.1145 0.9620; neighbours 1 P at 1.51 Å, 2 La at 2.47–2.62 Å
O ×4 at 0.2974 0.3825 0.8849; neighbours 1 P at 1.49 Å, 1 La at 2.39 Å
O ×2 at 0.5957 0.2500 0.9122; neighbours 2 P at 1.57–1.60 Å
O ×4 at 0.1104 0.6129 0.5429; neighbours 1 P at 1.51 Å, 2 La at 2.52–2.70 Å
O ×4 at 0.7052 0.8825 0.7130; neighbours 1 P at 1.49 Å, 1 La at 2.38 Å
O ×2 at 0.4101 0.7500 0.5690; neighbours 2 P at 1.57–1.59 Å
O ×2 at 0.8684 0.2500 0.6821; neighbours 1 P at 1.52 Å, 2 La at 2.57 Å
Volume 295.4 Å³ per formula unit, formation energy -5462 kJ/mol


### NaHg2Bi
Space group I4/mmm (No. 139), 8 atoms in the conventional cell
Cell: a = 4.781 Å, c = 8.797 Å
Na ×2 at 0.0000 0.0000 0.0000; neighbours 8 Hg at 3.25 Å, 4 Bi at 3.38 Å
Hg ×4 at 0.5000 0.0000 0.2500; neighbours 4 Na at 3.25 Å, 4 Bi at 3.25 Å
Bi ×2 at 0.5000 0.5000 0.0000; neighbours 8 Hg at 3.25 Å, 4 Na at 3.38 Å
Volume 100.5 Å³ per formula unit, formation energy -70 kJ/mol

### Mg2FeBO5
Space group Pbam (No. 55), 36 atoms in the conventional cell
Cell: a = 9.222 Å, b = 12.263 Å, c = 2.988 Å
Mg ×2 at 0.0000 0.5000 0.5000; neighbours 6 O at 2.02–2.10 Å
Mg ×4 at 0.0014 0.2179 0.5000; neighbours 6 O at 1.96–2.12 Å
Mg ×2 at 0.0000 0.0000 0.0000; neighbours 6 O at 2.07–2.09 Å
Fe ×4 at 0.2387 0.3843 0.0000; neighbours 6 O at 1.95–2.12 Å
B ×4 at 0.2735 0.1399 0.0000; neighbours 3 O at 1.37–1.39 Å
O ×4 at 0.3502 0.2372 0.0000; neighbours 1 B at 1.39 Å, 1 Fe at 2.08 Å, 2 Mg at 2.12 Å
O ×4 at 0.1079 0.3566 0.5000; neighbours 2 Fe at 1.95 Å, 2 Mg at 1.96–2.02 Å
O ×4 at 0.1249 0.1421 0.0000; neighbours 1 B at 1.37 Å, 3 Mg at 2.09 Å
O ×4 at 0.3509 0.0431 0.0000; neighbours 1 B at 1.39 Å, 2 Mg at 2.10 Å, 1 Fe at 2.12 Å
O ×4 at 0.3821 0.4237 0.5000; neighbours 2 Fe at 2.05 Å, 3 Mg at 2.06–2.07 Å
Volume 84.5 Å³ per formula unit, formation energy -2331 kJ/mol

### Ti4Ru
Space group C2/m (No. 12), 10 atoms in the conventional cell
Cell: a = 4.831 Å, b = 3.071 Å, c = 11.166 Å, β = 99.79 °
Ti ×4 at 0.4245 0.0000 0.8184; neighbours 4 Ru at 2.52–3.15 Å, 11 Ti at 2.85–4.00 Å
Ti ×4 at 0.2267 0.5000 0.6060; neighbours 14 Ti at 2.85–3.84 Å
Ru ×2 at 0.5000 0.5000 0.0000; neighbours 8 Ti at 2.52–3.15 Å, 6 Ru at 2.86–3.07 Å
Volume 81.6 Å³ per formula unit, formation energy -56 kJ/mol

### EuTiSnNbO6
Space group F-43m (No. 216), 40 atoms in the conventional cell
Cell: a = 7.913 Å
Eu ×4 at 0.5000 0.5000 0.0000; neighbours 12 O at 2.80 Å
Ti ×4 at 0.2500 0.7500 0.2500; neighbours 6 O at 1.97 Å
Nb ×4 at 0.2500 0.2500 0.2500; neighbours 6 O at 1.99 Å
Sn ×4 at 0.5000 0.5000 0.5000; neighbours 12 O at 2.80 Å
O ×24 at 0.0014 0.7500 0.2500; neighbours 1 Ti at 1.97 Å, 1 Nb at 1.99 Å, 2 Sn at 2.80 Å, 2 Eu at 2.80 Å
Volume 123.9 Å³ per formula unit, formation energy -2659 kJ/mol